E3Te3I, E = Al, Ga and In, space group Pnma (No. 62) (calculated, ±0.7 kcal/mol per atom)

| compound | a (Å) | b (Å) | c (Å) | volume per formula unit (Å³) | shortest distance from E (Å) | formation energy (kcal/mol) |
| --- | --- | --- | --- | --- | --- | --- |
| Al3Te3I | 11.186 | 4.073 | 19.674 | 224.1 | 2.50 | -96 |
| Ga3Te3I | 11.117 | 4.076 | 19.380 | 219.5 | 2.44 | -79 |
| In3Te3I | 11.610 | 4.281 | 19.811 | 246.2 | 2.71 | -76 |

* * *

A4Te3N2, A = La, Ce, Pr and Nd, space group Pnma (No. 62) (±0.03 eV per atom)

compound  a (Å)  b (Å)   c (Å)   volume per formula unit (Å³)  A–N distance (Å)  formation energy from the elements (eV per formula unit)
La4Te3N2  7.433  11.782  11.556  253.0                         2.33              -16.11
Ce4Te3N2  7.346  11.614  11.419  243.5                         2.30              -16.07
Pr4Te3N2  7.295  11.534  11.339  238.5                         2.27              -15.83
Nd4Te3N2  7.261  11.492  11.262  234.9                         2.26              -15.80